Relaxed crystal structures (calculated, ±1.2 kcal/mol per atom)

Ca2MgN2
Space group P2_1/c (No. 14), 20 atoms in the conventional cell
Cell: a = 6.262 Å, b = 8.119 Å, c = 6.190 Å, β = 96.65 °
Ca ×4 at 0.0625 0.1317 0.2020; neighbours 4 N at 2.43–2.50 Å
Ca ×4 at 0.6640 0.3677 0.0539; neighbours 4 N at 2.37–2.47 Å
Mg ×4 at 0.3708 0.3864 0.3890; neighbours 4 N at 2.12–2.25 Å
N ×4 at 0.2708 0.9048 0.0590; neighbours 2 Mg at 2.13–2.24 Å, 4 Ca at 2.37–2.50 Å
N ×4 at 0.2750 0.3445 0.0539; neighbours 2 Mg at 2.12–2.25 Å, 4 Ca at 2.43–2.47 Å
Volume 78.1 Å³ per formula unit, formation energy -95 kcal/mol

---

Na3Ni2C2P2O14
Space group P1 (No. 1), 46 atoms in the conventional cell
Cell: a = 8.000 Å, b = 8.056 Å, c = 8.854 Å, α = 90.44 °, β = 91.41 °, γ = 103.02 °
Na ×1 at 0.3826 0.3691 0.2465; neighbours 7 O at 2.27–2.67 Å
Na ×1 at 0.6164 0.1244 0.2461; neighbours 7 O at 2.26–2.70 Å
Na ×1 at 0.1058 0.6760 0.2531; neighbours 6 O at 2.19–2.62 Å
Na ×1 at 0.3928 0.8737 0.7499; neighbours 7 O at 2.28–2.61 Å
Na ×1 at 0.6187 0.6218 0.7574; neighbours 7 O at 2.27–2.81 Å
Na ×1 at 0.0814 0.1504 0.7516; neighbours 7 O at 2.24–2.99 Å
Ni ×1 at 0.9812 0.2352 0.3506; neighbours 6 O at 1.85–1.91 Å
Ni ×1 at 0.4864 0.7286 0.3408; neighbours 6 O at 1.88–2.09 Å
Ni ×1 at 0.0201 0.7638 0.6472; neighbours 6 O at 1.85–1.93 Å
Ni ×1 at 0.5226 0.2662 0.6605; neighbours 6 O at 1.88–2.06 Å
P ×1 at 0.7664 0.5055 0.4344; neighbours 4 O at 1.51–1.56 Å
P ×1 at 0.2687 0.0302 0.4263; neighbours 4 O at 1.52–1.55 Å
P ×1 at 0.7325 0.9714 0.5734; neighbours 4 O at 1.51–1.56 Å
P ×1 at 0.2335 0.4911 0.5674; neighbours 4 O at 1.51–1.56 Å
C ×1 at 0.5251 0.7642 0.0821; neighbours 3 O at 1.23–1.31 Å
C ×1 at 0.0144 0.2780 0.0907; neighbours 3 O at 1.21–1.32 Å
C ×1 at 0.9895 0.7167 0.9055; neighbours 3 O at 1.21–1.32 Å
C ×1 at 0.4751 0.2326 0.9190; neighbours 3 O at 1.23–1.31 Å
O ×1 at 0.9688 0.6905 0.0383; neighbours 1 C at 1.21 Å, 1 Na at 2.19 Å
O ×1 at 0.4561 0.2133 0.0552; neighbours 1 C at 1.23 Å, 2 Na at 2.27–2.31 Å
O ×1 at 0.4022 0.6535 0.1460; neighbours 1 C at 1.31 Å, 1 Ni at 1.88 Å, 2 Na at 2.44–2.62 Å
O ×1 at 0.9017 0.1574 0.1536; neighbours 1 C at 1.31 Å, 1 Ni at 1.89 Å, 1 Na at 2.40 Å
O ×1 at 0.6232 0.8524 0.1872; neighbours 1 C at 1.30 Å, 1 Ni at 1.91 Å, 1 Na at 2.26 Å
O ×1 at 0.1009 0.3757 0.2005; neighbours 1 C at 1.32 Å, 1 Ni at 1.89 Å, 2 Na at 2.29–2.45 Å
O ×1 at 0.3286 0.9019 0.3269; neighbours 1 P at 1.52 Å, 1 Ni at 2.09 Å, 2 Na at 2.32–2.70 Å
O ×1 at 0.8209 0.3682 0.3331; neighbours 1 P at 1.56 Å, 1 Ni at 1.85 Å, 1 Na at 2.37 Å
O ×1 at 0.6299 0.5528 0.3330; neighbours 1 P at 1.51 Å, 1 Ni at 2.02 Å, 1 Na at 2.30 Å
O ×1 at 0.1409 0.1002 0.3251; neighbours 1 P at 1.55 Å, 1 Ni at 1.87 Å, 1 Na at 2.67 Å
O ×1 at 0.8092 0.0550 0.4293; neighbours 1 P at 1.52 Å, 1 Ni at 1.91 Å, 1 Na at 2.37 Å
O ×1 at 0.2977 0.5606 0.4146; neighbours 1 P at 1.52 Å, 1 Ni at 1.92 Å, 2 Na at 2.35–2.41 Å
O ×1 at 0.9230 0.6576 0.4629; neighbours 1 P at 1.56 Å, 1 Ni at 1.90 Å, 1 Na at 2.38 Å
O ×1 at 0.4236 0.1787 0.4673; neighbours 1 P at 1.55 Å, 1 Ni at 1.93 Å, 2 Na at 2.55–2.62 Å
O ×1 at 0.5863 0.8150 0.5315; neighbours 1 P at 1.55 Å, 1 Ni at 1.91 Å, 2 Na at 2.59–2.61 Å
O ×1 at 0.0800 0.3372 0.5374; neighbours 1 P at 1.55 Å, 1 Ni at 1.91 Å, 1 Na at 2.43 Å
O ×1 at 0.1885 0.9551 0.5734; neighbours 1 P at 1.53 Å, 1 Ni at 1.93 Å, 2 Na at 2.43–2.52 Å
O ×1 at 0.7028 0.4362 0.5860; neighbours 1 P at 1.51 Å, 1 Ni at 1.89 Å, 1 Na at 2.34 Å
O ×1 at 0.8682 0.9076 0.6733; neighbours 1 P at 1.56 Å, 1 Ni at 1.88 Å, 2 Na at 2.37–2.81 Å
O ×1 at 0.1840 0.6345 0.6633; neighbours 1 P at 1.56 Å, 1 Ni at 1.85 Å, 1 Na at 2.36 Å
O ×1 at 0.6631 0.0859 0.6796; neighbours 1 P at 1.51 Å, 1 Ni at 2.03 Å, 1 Na at 2.53 Å
O ×1 at 0.3685 0.4399 0.6679; neighbours 1 P at 1.51 Å, 1 Ni at 2.06 Å, 2 Na at 2.32–2.99 Å
O ×1 at 0.9011 0.6241 0.7952; neighbours 1 C at 1.31 Å, 1 Ni at 1.87 Å, 1 Na at 2.27 Å
O ×1 at 0.3768 0.1443 0.8126; neighbours 1 C at 1.31 Å, 1 Ni at 1.93 Å, 2 Na at 2.28–2.42 Å
O ×1 at 0.5977 0.3427 0.8570; neighbours 1 C at 1.30 Å, 1 Ni at 1.88 Å, 1 Na at 2.39 Å
O ×1 at 0.1008 0.8419 0.8441; neighbours 1 C at 1.32 Å, 1 Ni at 1.90 Å, 2 Na at 2.46–2.66 Å
O ×1 at 0.5416 0.7808 0.9455; neighbours 1 C at 1.23 Å, 2 Na at 2.27–2.30 Å
O ×1 at 0.0406 0.2979 0.9576; neighbours 1 C at 1.21 Å, 1 Na at 2.24 Å
Volume 277.9 Å³ per formula unit, formation energy -969 kcal/mol